Crystal structures (calculated, ±0.7 kcal/mol per atom)

### ZnCo4O9
Space group P2/c (No. 13), 28 atoms in the conventional cell
Cell: a = 8.116 Å, b = 4.948 Å, c = 11.139 Å, β = 133.29 °
Zn ×2 at 0.5000 0.2188 0.2500; neighbours 6 O at 1.96–2.30 Å
Co ×4 at 0.6707 0.6720 0.1529; neighbours 5 O at 1.69–2.15 Å
Co ×4 at 0.8906 0.4335 0.0504; neighbours 5 O at 1.62–1.86 Å
O ×2 at 0.0000 0.5669 0.2500; neighbours 4 Co at 1.86–2.15 Å
O ×4 at 0.1278 0.1079 0.4442; neighbours 1 Co at 1.62 Å
O ×4 at 0.3720 0.0162 0.8108; neighbours 1 Co at 1.69 Å, 1 Zn at 1.96 Å
O ×4 at 0.1852 0.4715 0.1403; neighbours 3 Co at 1.82–1.99 Å, 1 Zn at 2.30 Å
O ×4 at 0.6105 0.4484 0.4555; neighbours 3 Co at 1.82–2.03 Å, 1 Zn at 2.13 Å
Volume 162.8 Å³ per formula unit, formation energy -252 kcal/mol

### Zn2Co2O5
Space group Pbam (No. 55), 18 atoms in the conventional cell
Cell: a = 7.163 Å, b = 10.328 Å, c = 3.183 Å
Zn ×4 at 0.5990 0.3769 0.0000; neighbours 4 O at 1.91–2.03 Å
Co ×4 at 0.6856 0.1102 0.5000; neighbours 4 O at 1.75–1.95 Å
O ×2 at 0.5000 0.0000 0.5000; neighbours 2 Co at 1.75 Å
O ×4 at 0.8410 0.7840 0.5000; neighbours 1 Co at 1.81 Å, 2 Zn at 1.91 Å
O ×4 at 0.6713 0.5649 0.0000; neighbours 2 Co at 1.95 Å, 2 Zn at 2.01–2.03 Å
Volume 117.7 Å³ per formula unit, formation energy -271 kcal/mol

### ZnCo2O4
Space group R3m (No. 160), 168 atoms in the conventional cell
Cell: a = 5.706 Å, c = 56.324 Å
Zn ×3 at 0.3333 0.6667 0.6681; neighbours 4 O at 1.92–2.02 Å
Zn ×3 at 0.3333 0.6667 0.9171; neighbours 4 O at 1.92–2.03 Å
Zn ×3 at 0.6667 0.3333 0.8331; neighbours 4 O at 1.94 Å
Zn ×3 at 0.6667 0.3333 0.9904; neighbours 6 O at 2.02–2.06 Å
Zn ×3 at 0.0000 0.0000 0.8119; neighbours 4 O at 1.94 Å
Zn ×3 at 0.0000 0.0000 0.9056; neighbours 6 O at 2.02–2.06 Å
Zn ×3 at 0.3333 0.6667 0.7291; neighbours 4 O at 1.94–1.97 Å
Zn ×3 at 0.0000 0.0000 0.7505; neighbours 4 O at 1.94 Å
Co ×3 at 0.3333 0.6667 0.9789; neighbours 4 O at 1.87–1.97 Å
Co ×9 at 0.8345 0.6690 0.9480; neighbours 6 O at 1.88–1.94 Å
Co ×3 at 0.6667 0.3333 0.8951; neighbours 4 O at 1.89–1.96 Å
Co ×9 at 0.1676 0.3351 0.8635; neighbours 6 O at 1.90 Å
Co ×9 at 0.5000 1.0000 0.7812; neighbours 6 O at 1.90 Å
Co ×3 at 0.3333 0.6667 0.8223; neighbours 6 O at 1.90 Å
Co ×9 at 0.8333 0.6666 0.6989; neighbours 6 O at 1.89–1.95 Å
Co ×3 at 0.6667 0.3333 0.7400; neighbours 6 O at 1.89–1.91 Å
O ×9 at 0.9819 0.4909 0.9665; neighbours 3 Co at 1.87–1.92 Å, 1 Zn at 2.06 Å
O ×3 at 0.6667 0.3333 0.9299; neighbours 4 Co at 1.94–1.96 Å
O ×9 at 0.3148 0.1574 0.8817; neighbours 3 Co at 1.89 Å, 1 Zn at 2.06 Å
O ×9 at 0.1523 0.3046 0.9296; neighbours 2 Co at 1.88 Å, 2 Zn at 1.92–2.02 Å
O ×3 at 0.0000 0.0000 0.8465; neighbours 3 Co at 1.91 Å, 1 Zn at 1.95 Å
O ×3 at 0.0000 0.0000 0.9656; neighbours 3 Co at 1.91 Å, 1 Zn at 2.02 Å
O ×9 at 0.6286 0.8143 0.8006; neighbours 3 Co at 1.90 Å, 1 Zn at 1.94 Å
O ×9 at 0.4802 0.9603 0.8440; neighbours 3 Co at 1.90 Å, 1 Zn at 1.94 Å
O ×3 at 0.3333 0.6667 0.7640; neighbours 3 Co at 1.91 Å, 1 Zn at 1.97 Å
O ×3 at 0.3333 0.6667 0.8812; neighbours 3 Co at 1.92 Å, 1 Zn at 2.03 Å
O ×9 at 0.9601 0.4801 0.7184; neighbours 3 Co at 1.89 Å, 1 Zn at 1.94 Å
O ×9 at 0.8144 0.6287 0.7619; neighbours 3 Co at 1.90 Å, 1 Zn at 1.94 Å
O ×3 at 0.6667 0.3333 0.6805; neighbours 4 Co at 1.95–1.97 Å
O ×3 at 0.6667 0.3333 0.7984; neighbours 3 Co at 1.91 Å, 1 Zn at 1.95 Å
O ×9 at 0.1534 0.3069 0.6808; neighbours 2 Co at 1.89 Å, 2 Zn at 1.92–2.02 Å
O ×3 at 0.0000 0.0000 0.7161; neighbours 3 Co at 1.91 Å, 1 Zn at 1.94 Å
Volume 66.2 Å³ per formula unit, formation energy -238 kcal/mol
Same arrangement of atoms: CdGa2O4, MgAl2O4, ZnFe2O4, Al2FeO4

### ZnCo4O8
Space group Cm (No. 8), 26 atoms in the conventional cell
Cell: a = 12.117 Å, b = 2.806 Å, c = 8.275 Å, β = 124.98 °
Zn ×2 at 0.0832 0.5000 0.1049; neighbours 6 O at 2.14–2.31 Å
Co ×2 at 0.3787 0.0000 0.5752; neighbours 6 O at 1.86–1.92 Å
Co ×2 at 0.3596 0.5000 0.1995; neighbours 6 O at 1.83–1.94 Å
Co ×2 at 0.6697 0.5000 0.8558; neighbours 6 O at 1.80–1.91 Å
Co ×2 at 0.6488 0.0000 0.4895; neighbours 6 O at 1.83–1.91 Å
O ×2 at 0.6208 0.5000 0.6048; neighbours 3 Co at 1.80–1.83 Å
O ×2 at 0.5501 0.0000 0.8183; neighbours 3 Co at 1.89–1.91 Å, 1 Zn at 2.17 Å
O ×2 at 0.4777 0.0000 0.2416; neighbours 3 Co at 1.89–1.91 Å, 1 Zn at 2.14 Å
O ×2 at 0.4100 0.5000 0.4584; neighbours 3 Co at 1.86 Å
O ×2 at 0.8348 0.0000 0.6773; neighbours 3 Co at 1.86 Å
O ×2 at 0.2270 0.0000 0.1170; neighbours 3 Co at 1.85–1.94 Å, 2 Zn at 2.19 Å
O ×2 at 0.1879 0.0000 0.3748; neighbours 3 Co at 1.90–1.92 Å, 2 Zn at 2.31 Å
O ×2 at 0.7934 0.0000 0.9369; neighbours 3 Co at 1.83–1.87 Å
Volume 115.3 Å³ per formula unit, formation energy -348 kcal/mol

### ZnCo4O10
Space group C2/m (No. 12), 30 atoms in the conventional cell
Cell: a = 4.930 Å, b = 14.275 Å, c = 4.217 Å, β = 90.19 °
Zn ×2 at 0.5000 0.5000 0.0000; neighbours 6 O at 2.03–2.05 Å
Co ×4 at 0.5000 0.1003 0.0000; neighbours 6 O at 1.84–1.90 Å
Co ×4 at 0.5000 0.2984 0.0000; neighbours 6 O at 1.84–1.88 Å
O ×8 at 0.1796 0.1096 0.7775; neighbours 2 Co at 1.84 Å, 1 Zn at 2.03 Å
O ×4 at 0.1327 0.5000 0.7685; neighbours 2 Co at 1.85 Å, 1 Zn at 2.05 Å
O ×8 at 0.1672 0.2994 0.7791; neighbours 3 Co at 1.87–1.90 Å
Volume 148.4 Å³ per formula unit, formation energy -272 kcal/mol

### ZnCoO2
Space group P2_1/m (No. 11), 16 atoms in the conventional cell
Cell: a = 7.360 Å, b = 3.003 Å, c = 7.362 Å, β = 109.40 °
Zn ×2 at 0.5629 0.7500 0.6877; neighbours 6 O at 2.12 Å
Zn ×2 at 0.1876 0.2500 0.5623; neighbours 6 O at 2.12 Å
Co ×2 at 0.6874 0.2500 0.0624; neighbours 6 O at 2.12 Å
Co ×2 at 0.9383 0.2500 0.8132; neighbours 6 O at 2.12 Å
O ×2 at 0.1874 0.2500 0.0624; neighbours 5 Co at 2.12 Å, 1 Zn at 2.12 Å
O ×2 at 0.9375 0.2500 0.3121; neighbours 3 Co at 2.12 Å, 3 Zn at 2.13 Å
O ×2 at 0.5625 0.7500 0.1872; neighbours 3 Co at 2.12 Å, 3 Zn at 2.13 Å
O ×2 at 0.6878 0.2500 0.5629; neighbours 5 Zn at 2.12 Å, 1 Co at 2.13 Å
Volume 38.4 Å³ per formula unit, formation energy -136 kcal/mol

### ZnCoO2
Space group P-1 (No. 2), 16 atoms in the conventional cell
Cell: a = 3.004 Å, b = 7.435 Å, c = 7.843 Å, α = 77.26 °, β = 79.30 °, γ = 89.96 °
Zn ×2 at 0.8865 0.3889 0.7191; neighbours 5 O at 1.98–2.14 Å
Zn ×2 at 0.4386 0.7813 0.6101; neighbours 4 O at 1.87–2.12 Å
Co ×2 at 0.2228 0.3197 0.0566; neighbours 6 O at 2.08–2.17 Å
Co ×2 at 0.3367 0.0447 0.8210; neighbours 6 O at 2.07–2.16 Å
O ×2 at 0.2258 0.8231 0.0502; neighbours 1 Zn at 2.10 Å, 5 Co at 2.11–2.16 Å
O ×2 at 0.1119 0.1069 0.2839; neighbours 2 Zn at 1.98 Å, 3 Co at 2.08–2.14 Å
O ×2 at 0.6637 0.4578 0.1796; neighbours 3 Zn at 2.12–2.14 Å, 3 Co at 2.15 Å
O ×2 at 0.4383 0.2770 0.6135; neighbours 3 Zn at 1.87–1.98 Å, 1 Co at 2.07 Å
Volume 41.9 Å³ per formula unit, formation energy -129 kcal/mol

### ZnCo2O4
Space group Cm (No. 8), 84 atoms in the conventional cell
Cell: a = 10.078 Å, b = 5.743 Å, c = 14.102 Å, β = 90.33 °
Zn ×2 at 0.3385 0.5000 0.9582; neighbours 4 O at 1.93–2.03 Å
Zn ×2 at 0.1648 0.0000 0.6685; neighbours 6 O at 2.03–2.10 Å
Zn ×2 at 0.3299 0.0000 0.8351; neighbours 6 O at 2.01–2.10 Å
Zn ×2 at 0.3349 0.5000 0.3317; neighbours 6 O at 2.03–2.10 Å
Zn ×2 at 0.0000 0.0000 0.5002; neighbours 6 O at 2.03–2.09 Å
Zn ×2 at 0.1694 0.5000 0.1647; neighbours 6 O at 2.02–2.07 Å
Co ×4 at 0.0793 0.2524 0.8352; neighbours 6 O at 1.88–1.94 Å
Co ×2 at 0.0045 0.5000 0.6228; neighbours 4 O at 1.85–1.92 Å
Co ×2 at 0.4999 0.0000 0.9992; neighbours 6 O at 1.88–1.94 Å
Co ×4 at 0.2503 0.7500 0.5001; neighbours 6 O at 1.90–1.94 Å
Co ×2 at 0.1742 0.0000 0.2891; neighbours 4 O at 1.84–1.91 Å
Co ×4 at 0.4202 0.2488 0.1650; neighbours 6 O at 1.90–1.94 Å
Co ×2 at 0.3258 0.5000 0.7120; neighbours 4 O at 1.84–1.92 Å
Co ×2 at 0.4960 0.0000 0.3768; neighbours 4 O at 1.85–1.92 Å
Co ×2 at 0.1629 0.0000 0.0419; neighbours 4 O at 1.89–1.99 Å
O ×4 at 0.4319 0.7737 0.9158; neighbours 2 Co at 1.88 Å, 2 Zn at 1.93–2.01 Å
O ×2 at 0.0072 0.5000 0.7576; neighbours 3 Co at 1.90–1.93 Å, 1 Zn at 2.10 Å
O ×2 at 0.1464 0.5000 0.9133; neighbours 3 Co at 1.92 Å, 1 Zn at 2.03 Å
O ×4 at 0.0964 0.7541 0.5773; neighbours 2 Co at 1.85–1.90 Å, 2 Zn at 2.03 Å
O ×2 at 0.0027 0.0000 0.7614; neighbours 3 Co at 1.91–1.94 Å, 1 Zn at 2.10 Å
O ×2 at 0.1772 0.0000 0.4245; neighbours 3 Co at 1.91–1.93 Å, 1 Zn at 2.09 Å
O ×4 at 0.2346 0.7521 0.7586; neighbours 2 Co at 1.84–1.91 Å, 2 Zn at 2.02 Å
O ×2 at 0.1516 0.0000 0.9079; neighbours 3 Co at 1.89–1.92 Å, 1 Zn at 2.08 Å
O ×2 at 0.3257 0.0000 0.5750; neighbours 3 Co at 1.92 Å, 1 Zn at 2.10 Å
O ×4 at 0.2658 0.2510 0.2419; neighbours 2 Co at 1.84–1.90 Å, 2 Zn at 2.03 Å
O ×2 at 0.1746 0.5000 0.4252; neighbours 3 Co at 1.92 Å, 1 Zn at 2.09 Å
O ×4 at 0.4043 0.2539 0.4227; neighbours 2 Co at 1.85–1.90 Å, 2 Zn at 2.03 Å
O ×2 at 0.3451 0.5000 0.0959; neighbours 2 Co at 1.90 Å, 2 Zn at 1.94–2.02 Å
O ×2 at 0.3232 0.5000 0.5760; neighbours 3 Co at 1.92 Å, 1 Zn at 2.08 Å
O ×2 at 0.4974 0.5000 0.2389; neighbours 3 Co at 1.91–1.94 Å, 1 Zn at 2.10 Å
O ×2 at 0.3509 0.0000 0.0859; neighbours 4 Co at 1.94–1.99 Å
O ×4 at 0.0681 0.2665 0.0824; neighbours 3 Co at 1.89 Å, 1 Zn at 2.04 Å
O ×2 at 0.4949 0.0000 0.2413; neighbours 3 Co at 1.91–1.94 Å, 1 Zn at 2.07 Å
Volume 68.0 Å³ per formula unit, formation energy -220 kcal/mol

Crystal structures (±0.03 eV per atom)

### ZnCo2O4
Space group P3m1 (No. 156), 42 atoms in the conventional cell
Cell: a = 5.710 Å, c = 14.125 Å
Zn ×1 at 0.0000 0.0000 0.9559; neighbours 4 O at 1.92–2.02 Å
Zn ×1 at 0.6667 0.3333 0.6200; neighbours 4 O at 1.92–2.02 Å
Zn ×1 at 0.3333 0.6667 0.6640; neighbours 6 O at 2.02–2.06 Å
Zn ×1 at 0.3333 0.6667 0.2905; neighbours 4 O at 1.94 Å
Zn ×1 at 0.6667 0.3333 0.0020; neighbours 6 O at 2.02–2.06 Å
Zn ×1 at 0.6667 0.3333 0.3775; neighbours 4 O at 1.94–1.97 Å
Co ×3 at 0.5012 0.4988 0.8333; neighbours 6 O at 1.88–1.95 Å
Co ×3 at 0.1667 0.8333 0.4976; neighbours 6 O at 1.89–1.95 Å
Co ×1 at 0.0000 0.0000 0.3339; neighbours 6 O at 1.89 Å
Co ×1 at 0.0000 0.0000 0.7101; neighbours 4 O at 1.87–1.97 Å
Co ×3 at 0.8343 0.1657 0.1697; neighbours 6 O at 1.90–1.92 Å
Co ×1 at 0.3333 0.6667 0.0443; neighbours 4 O at 1.89–1.96 Å
O ×3 at 0.8189 0.1811 0.9064; neighbours 2 Co at 1.88 Å, 2 Zn at 1.92–2.02 Å
O ×1 at 0.6667 0.3333 0.7628; neighbours 3 Co at 1.92 Å, 1 Zn at 2.02 Å
O ×3 at 0.4867 0.5133 0.5697; neighbours 2 Co at 1.89 Å, 2 Zn at 1.92–2.02 Å
O ×3 at 0.6485 0.8243 0.7596; neighbours 3 Co at 1.87–1.92 Å, 1 Zn at 2.06 Å
O ×1 at 0.3333 0.6667 0.4286; neighbours 3 Co at 1.91 Å, 1 Zn at 1.95 Å
O ×1 at 0.3333 0.6667 0.9053; neighbours 4 Co at 1.95–1.96 Å
O ×3 at 0.1470 0.8530 0.2469; neighbours 3 Co at 1.90 Å, 1 Zn at 1.94 Å
O ×3 at 0.2936 0.1468 0.4199; neighbours 3 Co at 1.89 Å, 1 Zn at 1.94 Å
O ×1 at 0.0000 0.0000 0.0991; neighbours 3 Co at 1.92 Å, 1 Zn at 2.02 Å
O ×1 at 0.0000 0.0000 0.5710; neighbours 4 Co at 1.95–1.97 Å
O ×3 at 0.9821 0.4910 0.0971; neighbours 3 Co at 1.89–1.91 Å, 1 Zn at 2.06 Å
O ×1 at 0.6667 0.3333 0.2379; neighbours 3 Co at 1.92 Å, 1 Zn at 1.97 Å
Volume 66.5 Å³ per formula unit, formation energy -10.19 eV per formula unit

---

### ZnCoO2
Space group P-1 (No. 2), 16 atoms in the conventional cell
Cell: a = 2.992 Å, b = 7.901 Å, c = 8.171 Å, α = 90.37 °, β = 96.08 °, γ = 91.29 °
Zn ×2 at 0.8626 0.5806 0.2368; neighbours 4 O at 1.95–2.02 Å
Zn ×2 at 0.2518 0.2395 0.3884; neighbours 4 O at 1.87–2.09 Å
Co ×2 at 0.4722 0.7574 0.9262; neighbours 4 O at 1.93–2.04 Å
Co ×2 at 0.2161 0.9096 0.2776; neighbours 5 O at 2.03–2.14 Å
O ×2 at 0.9809 0.2384 0.9226; neighbours 3 Co at 1.93–2.03 Å, 1 Zn at 2.02 Å
O ×2 at 0.2860 0.9013 0.7275; neighbours 3 Co at 2.02–2.14 Å, 2 Zn at 2.08–2.09 Å
O ×2 at 0.6509 0.5793 0.7650; neighbours 3 Zn at 1.95–1.97 Å, 1 Co at 2.04 Å
O ×2 at 0.7273 0.7668 0.3827; neighbours 2 Zn at 1.87–1.96 Å, 2 Co at 2.04–2.09 Å
Volume 48.0 Å³ per formula unit, formation energy -5.41 eV per formula unit

---

### ZnCo2O4
Space group Cmcm (No. 63), 28 atoms in the conventional cell
Cell: a = 2.795 Å, b = 9.161 Å, c = 9.396 Å
Zn ×4 at 0.0000 0.3940 0.2500; neighbours 6 O at 1.97–2.24 Å
Co ×8 at 0.5000 0.3647 0.5689; neighbours 6 O at 1.89–1.98 Å
O ×8 at 0.0000 0.2322 0.8907; neighbours 3 Co at 1.89 Å, 2 Zn at 2.24 Å
O ×4 at 0.5000 0.4548 0.7500; neighbours 2 Co at 1.89 Å, 2 Zn at 1.97 Å
O ×4 at 0.5000 0.0000 0.5000; neighbours 4 Co at 1.98 Å
Volume 60.2 Å³ per formula unit, formation energy -9.28 eV per formula unit

---

### ZnCoO2
Space group R-3m (No. 166), 12 atoms in the conventional cell
Cell: a = 3.003 Å, c = 14.733 Å
Zn ×3 at 0.3333 0.6667 0.6667; neighbours 6 O at 2.13 Å
Co ×3 at 0.6667 0.3333 0.8333; neighbours 6 O at 2.12 Å
O ×6 at 0.3333 0.6667 0.9166; neighbours 3 Co at 2.12 Å, 3 Zn at 2.13 Å
Volume 38.4 Å³ per formula unit, formation energy -5.89 eV per formula unit